# Relaxed crystal structure (calculated, ±0.07 eV/atom)

PuBi3
Space group I4/mmm (No. 139), 8 atoms in the conventional cell
Cell: a = 4.608 Å, c = 10.891 Å
Pu ×2 at 0.0000 0.0000 0.0000; neighbours 12 Bi at 3.26–3.57 Å, 4 Pu at 4.61 Å
Bi ×4 at 0.0000 0.5000 0.2500; neighbours 8 Bi at 3.26–3.57 Å, 4 Pu at 3.57 Å
Bi ×2 at 0.0000 0.0000 0.5000; neighbours 4 Pu at 3.26 Å, 8 Bi at 3.57 Å
Volume 115.6 Å³ per formula unit, formation energy -0.407 eV/atom